Crystal structures (calculated, machine-learned potential, ±1.2 kcal/mol per atom)

NaIrN8O12
Space group Cm (No. 8), 44 atoms in the conventional cell
Cell: a = 10.521 Å, b = 9.995 Å, c = 7.439 Å, β = 133.64 °
Na ×2 at 0.0380 0.5000 0.0730; neighbours 10 O at 2.47–2.97 Å
Ir ×2 at 0.4953 0.5000 0.0140; neighbours 6 N at 2.03–2.13 Å, 1 O at 2.23 Å
N ×4 at 0.9970 0.2076 0.0129; neighbours 2 O at 1.23 Å, 1 Ir at 2.07 Å
N ×2 at 0.2248 0.0000 0.3757; neighbours 2 O at 1.17–1.24 Å, 1 Ir at 2.03 Å
N ×2 at 0.7747 0.0000 0.9700; neighbours 2 O at 1.22 Å, 1 Ir at 2.11 Å
N ×2 at 0.3278 0.5000 0.6335; neighbours 2 O at 1.21 Å, 1 Ir at 2.06 Å
N ×2 at 0.1824 0.0000 0.9843; neighbours 2 O at 1.22 Å, 1 Ir at 2.13 Å
N ×4 at 0.9968 0.2446 0.4872
O ×4 at 0.1049 0.2651 0.2151; neighbours 1 N at 1.23 Å, 1 Na at 2.47 Å
O ×2 at 0.1252 0.0000 0.4097; neighbours 1 N at 1.24 Å, 1 Ir at 2.23 Å
O ×4 at 0.7207 0.1079 0.9710; neighbours 1 N at 1.22 Å, 1 Na at 2.73 Å
O ×4 at 0.3958 0.2302 0.8169; neighbours 1 N at 1.23 Å, 1 Na at 2.69 Å
O ×2 at 0.3791 0.5000 0.5294; neighbours 1 N at 1.21 Å, 1 Na at 2.75 Å
O ×4 at 0.2361 0.8919 0.9857; neighbours 1 N at 1.22 Å, 1 Na at 2.97 Å
O ×2 at 0.3772 0.0000 0.5061; neighbours 1 N at 1.17 Å
O ×2 at 0.1731 0.5000 0.5268; neighbours 1 N at 1.22 Å, 1 Na at 2.61 Å
Volume 283.0 Å³ per formula unit, formation energy 115 kcal/mol

---

Pb3Mo3N5
Space group P-1 (No. 2), 22 atoms in the conventional cell
Cell: a = 5.910 Å, b = 7.959 Å, c = 8.642 Å, α = 108.73 °, β = 97.50 °, γ = 98.59 °
Mo ×2 at 0.9271 0.3136 0.9695; neighbours 4 N at 1.86–2.00 Å, 1 Mo at 2.82 Å
Mo ×2 at 0.6525 0.0075 0.6317; neighbours 4 N at 1.95–2.16 Å, 2 Mo at 2.67–2.79 Å
Mo ×2 at 0.0737 0.9041 0.7014; neighbours 4 N at 1.90–1.94 Å, 1 Mo at 2.79 Å
Pb ×2 at 0.7553 0.4604 0.5366; neighbours 2 N at 2.50–2.80 Å
Pb ×2 at 0.5297 0.8056 0.8879; neighbours 2 N at 2.51–3.09 Å
Pb ×2 at 0.5838 0.6427 0.2258; neighbours 4 N at 2.44–2.84 Å
N ×2 at 0.9955 0.1359 0.7803; neighbours 3 Mo at 1.90–2.16 Å, 1 Pb at 2.84 Å
N ×2 at 0.7754 0.7859 0.5684; neighbours 2 Mo at 1.90–1.95 Å, 2 Pb at 2.50–2.81 Å
N ×2 at 0.7716 0.5218 0.9772; neighbours 2 Mo at 1.95–2.00 Å, 3 Pb at 2.44–3.09 Å
N ×2 at 0.2996 0.9165 0.5587; neighbours 3 Mo at 1.94–2.05 Å, 1 Pb at 2.80 Å
N ×2 at 0.0989 0.7910 0.8683; neighbours 2 Mo at 1.86–1.93 Å, 1 Pb at 2.51 Å
Volume 186.9 Å³ per formula unit, formation energy 58 kcal/mol

---

Zn3Rh2C12N12
Space group Cm (No. 8), 58 atoms in the conventional cell
Cell: a = 11.787 Å, b = 9.890 Å, c = 10.855 Å, β = 90.64 °
Zn ×2 at 0.9623 0.5000 0.2899; neighbours 4 N at 1.97–1.99 Å
Zn ×2 at 0.5215 0.5000 0.7253; neighbours 5 N at 1.96–2.38 Å
Zn ×2 at 0.6588 0.0000 0.0395; neighbours 3 N at 1.88–1.98 Å
Rh ×2 at 0.9543 0.5000 0.7579; neighbours 6 C at 1.98–2.02 Å
Rh ×2 at 0.5307 0.5000 0.2361; neighbours 6 C at 2.00–2.03 Å
C ×2 at 0.9533 0.5000 0.9419; neighbours 1 N at 1.17 Å, 1 Rh at 2.00 Å
C ×2 at 0.5148 0.5000 0.4220; neighbours 1 N at 1.16 Å, 1 Rh at 2.03 Å
C ×2 at 0.8641 0.0000 0.2006; neighbours 1 N at 1.16 Å, 1 Rh at 2.00 Å
C ×2 at 0.7873 0.5000 0.7353; neighbours 1 N at 1.15 Å, 1 Rh at 1.98 Å
C ×4 at 0.5298 0.7028 0.2406; neighbours 1 N at 1.16 Å, 1 Rh at 2.01 Å
C ×4 at 0.9538 0.7019 0.7528; neighbours 1 N at 1.16 Å, 1 Rh at 2.00 Å
C ×2 at 0.9717 0.5000 0.5770; neighbours 1 N at 1.15 Å, 1 Rh at 1.98 Å
C ×2 at 0.5443 0.5000 0.0504; neighbours 1 N at 1.16 Å, 1 Rh at 2.02 Å
C ×2 at 0.6994 0.5000 0.2532; neighbours 1 N at 1.16 Å, 1 Rh at 2.00 Å
C ×2 at 0.6215 0.0000 0.8008; neighbours 1 N at 1.17 Å, 1 Rh at 2.02 Å
N ×2 at 0.4912 0.0000 0.0419; neighbours 1 C at 1.17 Å, 1 Zn at 1.98 Å
N ×2 at 0.5080 0.5000 0.5285; neighbours 1 C at 1.16 Å, 1 Zn at 2.14 Å
N ×2 at 0.7714 0.0000 0.1631; neighbours 1 C at 1.16 Å, 1 Zn at 1.88 Å
N ×2 at 0.6898 0.5000 0.7239; neighbours 1 C at 1.15 Å, 1 Zn at 1.98 Å
N ×4 at 0.5258 0.8198 0.2479; neighbours 1 C at 1.16 Å, 1 Zn at 1.99 Å
N ×4 at 0.9568 0.8184 0.7460; neighbours 1 C at 1.16 Å, 1 Zn at 1.96 Å
N ×2 at 0.9790 0.5000 0.4710; neighbours 1 C at 1.15 Å, 1 Zn at 1.97 Å
N ×2 at 0.5436 0.5000 0.9433; neighbours 1 C at 1.16 Å, 1 Zn at 2.38 Å
N ×2 at 0.7975 0.5000 0.2590; neighbours 1 C at 1.16 Å, 1 Zn at 1.97 Å
N ×2 at 0.7026 0.0000 0.8640; neighbours 1 C at 1.17 Å, 1 Zn at 1.98 Å
Volume 632.6 Å³ per formula unit, formation energy 152 kcal/mol

---

K3H6Si6N11
Space group P4_132 (No. 213), 104 atoms in the conventional cell
Cell: a = 10.761 Å
K ×8 at 0.7920 0.7920 0.7920; neighbours 6 N at 2.87–2.96 Å
K ×4 at 0.3750 0.3750 0.3750; neighbours 8 N at 2.93–3.34 Å
Si ×24 at 0.0886 0.2366 0.3149; neighbours 4 N at 1.69–1.76 Å
H ×24 at 0.0344 0.6240 0.3191; neighbours 1 N at 1.01 Å
N ×12 at 0.1250 0.2160 0.4660; neighbours 2 Si at 1.69 Å, 4 K at 2.87–3.34 Å
N ×8 at 0.2180 0.2180 0.2180; neighbours 3 Si at 1.75 Å, 1 K at 2.93 Å
N ×24 at 0.0247 0.3807 0.2788; neighbours 1 H at 1.01 Å, 2 Si at 1.74–1.76 Å, 1 K at 2.96 Å
Volume 311.5 Å³ per formula unit, formation energy -529 kcal/mol

Crystal structures (±5 kJ/mol per atom)

### Ti2IrZn
Space group Fm-3m (No. 225), 16 atoms in the conventional cell
Cell: a = 6.233 Å
Ti ×8; neighbours 4 Zn at 2.70 Å, 4 Ir at 2.70 Å, 6 Ti at 3.12 Å
Zn ×4; neighbours 8 Ti at 2.70 Å, 6 Ir at 3.12 Å
Ir ×4; neighbours 8 Ti at 2.70 Å, 6 Zn at 3.12 Å
Volume 60.5 Å³ per formula unit, formation energy -186 kJ/mol
Same arrangement of atoms: LiMg2Ir, Zr2TcPt, Tc2FeSi, Ta2FeOs

### LiWP2O7
Space group P2_1/c (No. 14), 44 atoms in the conventional cell
Cell: a = 7.048 Å, b = 8.389 Å, c = 8.922 Å, β = 113.16 °
Li ×4; neighbours 5 O at 1.90–2.48 Å
P ×4; neighbours 4 O at 1.51–1.59 Å
P ×4; neighbours 4 O at 1.47–1.59 Å
W ×4; neighbours 6 O at 2.09–2.17 Å
O ×4; neighbours 1 P at 1.52 Å, 1 Li at 2.01 Å, 1 W at 2.09 Å
O ×4; neighbours 1 P at 1.51 Å, 1 W at 2.12 Å, 1 Li at 2.48 Å
O ×4; neighbours 1 P at 1.52 Å, 1 W at 2.09 Å, 1 Li at 2.15 Å
O ×4; neighbours 2 P at 1.59 Å
O ×4; neighbours 1 P at 1.53 Å, 1 Li at 2.04 Å, 1 W at 2.09 Å
O ×4; neighbours 1 P at 1.47 Å, 1 Li at 1.90 Å
O ×4; neighbours 1 P at 1.56 Å, 2 W at 2.15–2.17 Å
Volume 121.3 Å³ per formula unit, formation energy -2383 kJ/mol

### LaSc3B4O12
Space group R32 (No. 155), 60 atoms in the conventional cell
Cell: a = 9.805 Å, c = 7.943 Å
La ×3; neighbours 12 O at 2.46–3.25 Å
Sc ×9; neighbours 6 O at 2.05–2.13 Å
B ×3; neighbours 3 O at 1.38 Å
B ×9; neighbours 3 O at 1.37 Å
O ×9; neighbours 1 B at 1.38 Å, 2 Sc at 2.12 Å
O ×9; neighbours 1 B at 1.38 Å, 2 Sc at 2.13 Å, 2 La at 3.25 Å
O ×18; neighbours 1 B at 1.37 Å, 1 Sc at 2.05 Å, 1 La at 2.46 Å
Volume 220.4 Å³ per formula unit, formation energy -6601 kJ/mol
Same arrangement of atoms: EuGa3B4O12, DyAl3B4O12, SmGa3B4O12, YGa3B4O12